## Crystal structures (calculated, ±1.2 kcal/mol per atom)

### CoTlBi
Space group F-43m (No. 216), 12 atoms in the conventional cell
Cell: a = 6.946 Å
Tl ×4; neighbours 4 Bi at 3.01 Å, 6 Co at 3.47 Å
Co ×4; neighbours 4 Bi at 3.01 Å, 6 Tl at 3.47 Å
Bi ×4; neighbours 4 Tl at 3.01 Å, 4 Co at 3.01 Å
Volume 83.8 Å³ per formula unit, formation energy 54 kcal/mol
Same arrangement of atoms: NaTaNi, TiOsTe, MnTcAl, VPdSn

### Tm12Co5Bi
Space group Immm (No. 71), 36 atoms in the conventional cell
Cell: a = 9.188 Å, b = 9.200 Å, c = 9.804 Å
Tm ×8; neighbours 4 Co at 2.85–3.11 Å, 10 Tm at 3.35–4.03 Å, 1 Bi at 3.54 Å
Tm ×8; neighbours 3 Co at 2.64–2.82 Å, 10 Tm at 3.32–3.67 Å, 1 Bi at 3.37 Å
Tm ×8; neighbours 3 Co at 2.67–3.25 Å, 1 Bi at 3.31 Å, 12 Tm at 3.32–4.75 Å
Co ×4; neighbours 2 Co at 2.37–3.41 Å, 8 Tm at 2.67–3.11 Å
Co ×4; neighbours 1 Co at 2.22 Å, 8 Tm at 2.64–3.25 Å
Co ×2; neighbours 8 Tm at 2.79–3.08 Å, 2 Co at 3.41 Å
Bi ×2; neighbours 12 Tm at 3.31–3.54 Å
Volume 414.4 Å³ per formula unit, formation energy -126 kcal/mol

### Y6CoBi2
Space group P-62m (No. 189), 9 atoms in the conventional cell
Cell: a = 8.280 Å, c = 4.120 Å
Y ×3; neighbours 2 Co at 2.84 Å, 2 Bi at 3.24 Å, 10 Y at 3.38–4.12 Å
Y ×3; neighbours 4 Bi at 3.27 Å, 1 Co at 3.29 Å, 12 Y at 3.53–4.39 Å
Co ×1; neighbours 9 Y at 2.84–3.29 Å
Bi ×2; neighbours 9 Y at 3.24–3.27 Å
Volume 244.6 Å³ per formula unit, formation energy -124 kcal/mol
Same arrangement of atoms: Y6MnBi2, Lu6FeSb2, Tb6FeSb2, Ti6BSi2

## Crystal structures (±0.05 eV/atom)

Y12Co5Bi
Space group Immm (No. 71), 36 atoms in the conventional cell
Cell: a = 9.438 Å, b = 9.445 Å, c = 9.965 Å
Y ×8 at 0.7152 0.8161 0.0000
Y ×8 at 0.1941 0.5000 0.1895
Y ×8 at 0.0000 0.8033 0.7872
Co ×4 at 0.5000 0.1202 0.5000
Co ×4 at 0.5000 0.0000 0.1101
Co ×2 at 0.0000 0.0000 0.0000
Bi ×2 at 0.5000 0.5000 0.0000
Volume 444.2 Å³ per formula unit, formation energy -0.295 eV/atom

---

ZrCoBi
Space group F-43m (No. 216), 12 atoms in the conventional cell
Cell: a = 6.158 Å
Zr ×4 at 0.7500 0.7500 0.7500
Co ×4 at 0.0000 0.0000 0.0000
Bi ×4 at 0.2500 0.7500 0.7500
Volume 58.4 Å³ per formula unit, formation energy -0.512 eV/atom